## Crystal structures (computed, ±0.04 eV/atom)

### Rb2TiV3P3O18
Space group P6cc (No. 184), 108 atoms in the conventional cell
Cell: a = 13.570 Å, c = 9.389 Å
Rb ×6 at 0.5000 0.5000 0.5139; neighbours 12 O at 2.85–3.65 Å
Rb ×2 at 0.0000 0.0000 0.0909; neighbours 12 O at 3.01–3.61 Å
Ti ×4 at 0.6667 0.3333 0.5085; neighbours 6 O at 1.92 Å
V ×12 at 0.7356 0.9709 0.3076; neighbours 5 O at 1.59–1.97 Å
P ×12 at 0.7146 0.1905 0.2576; neighbours 4 O at 1.52–1.54 Å
O ×12 at 0.6699 0.2184 0.3927; neighbours 1 P at 1.53 Å, 1 Ti at 1.92 Å, 1 Rb at 2.93 Å
O ×12 at 0.8674 0.0829 0.2606; neighbours 2 V at 1.73–1.88 Å, 1 Rb at 3.01 Å
O ×12 at 0.6636 0.2155 0.1268; neighbours 1 P at 1.53 Å, 1 Ti at 1.93 Å, 1 Rb at 2.85 Å
O ×12 at 0.6659 0.0608 0.2591; neighbours 1 P at 1.54 Å, 1 V at 1.93 Å, 2 Rb at 3.03–3.10 Å
O ×12 at 0.8441 0.2581 0.2518; neighbours 1 P at 1.52 Å, 1 V at 1.97 Å, 1 Rb at 3.65 Å
O ×12 at 0.7336 0.9728 0.4769; neighbours 1 V at 1.59 Å, 2 Rb at 3.39–3.61 Å
Volume 374.3 Å³ per formula unit, formation energy −2.607 eV/atom

---

### RbTmP2O7
Space group P2_1/c (No. 14), 44 atoms in the conventional cell
Cell: a = 7.632 Å, b = 10.853 Å, c = 8.606 Å, β = 105.56 °
Rb ×4 at 0.3128 0.8213 0.9390; neighbours 10 O at 2.90–3.45 Å
Tm ×4 at 0.2671 0.4037 0.7475; neighbours 6 O at 2.17–2.24 Å
P ×4 at 0.0607 0.1397 0.8123; neighbours 4 O at 1.51–1.61 Å
P ×4 at 0.3694 0.1012 0.6837; neighbours 4 O at 1.50–1.61 Å
O ×4 at 0.8730 0.0827 0.7668; neighbours 1 P at 1.51 Å, 1 Tm at 2.21 Å, 2 Rb at 3.24–3.38 Å
O ×4 at 0.4242 0.2287 0.7527; neighbours 1 P at 1.52 Å, 1 Tm at 2.24 Å, 2 Rb at 2.92–3.09 Å
O ×4 at 0.0495 0.2758 0.7716; neighbours 1 P at 1.51 Å, 1 Tm at 2.22 Å, 1 Rb at 2.91 Å
O ×4 at 0.1682 0.1100 0.9824; neighbours 1 P at 1.51 Å, 1 Tm at 2.21 Å, 1 Rb at 3.38 Å
O ×4 at 0.3625 0.4071 0.0084; neighbours 1 P at 1.50 Å, 1 Tm at 2.17 Å, 1 Rb at 3.45 Å
O ×4 at 0.1665 0.0737 0.6959; neighbours 2 P at 1.61 Å, 1 Rb at 3.45 Å
O ×4 at 0.5111 0.5026 0.7155; neighbours 1 P at 1.52 Å, 1 Tm at 2.23 Å, 2 Rb at 2.90–3.11 Å
Volume 171.7 Å³ per formula unit, formation energy −3.031 eV/atom

---

### Rb2U5P4O28
Space group P1 (No. 1), 39 atoms in the conventional cell
Cell: a = 9.467 Å, b = 9.567 Å, c = 10.140 Å, α = 116.50 °, β = 115.96 °, γ = 93.22 °
Rb ×1 at 0.9295 0.3337 0.0006; neighbours 10 O at 2.89–3.13 Å
Rb ×1 at 0.3933 0.8011 0.9995; neighbours 7 O at 2.94–3.20 Å
U ×1 at 0.5687 0.2666 0.5355; neighbours 7 O at 1.78–2.50 Å
U ×1 at 0.0339 0.7315 0.4640; neighbours 7 O at 1.78–2.50 Å
U ×1 at 0.6705 0.8741 0.5460; neighbours 7 O at 1.78–2.51 Å
U ×1 at 0.1252 0.3274 0.4535; neighbours 7 O at 1.78–2.51 Å
U ×1 at 0.3654 0.2979 0.9976; neighbours 7 O at 1.78–2.54 Å
P ×1 at 0.3346 0.0520 0.5686; neighbours 4 O at 1.51–1.55 Å
P ×1 at 0.7666 0.4830 0.4298; neighbours 4 O at 1.51–1.55 Å
P ×1 at 0.9537 0.1412 0.6175; neighbours 4 O at 1.52–1.56 Å
P ×1 at 0.3370 0.5235 0.3824; neighbours 4 O at 1.52–1.56 Å
O ×1 at 0.4957 0.1178 0.3167; neighbours 1 U at 1.78 Å, 1 Rb at 2.95 Å
O ×1 at 0.1781 0.8013 0.6828; neighbours 1 U at 1.78 Å, 1 Rb at 2.96 Å
O ×1 at 0.6459 0.4038 0.7583; neighbours 1 U at 1.78 Å, 1 Rb at 3.10 Å
O ×1 at 0.8891 0.6451 0.2412; neighbours 1 U at 1.78 Å, 1 Rb at 3.07 Å
O ×1 at 0.2033 0.8847 0.4410; neighbours 1 P at 1.52 Å, 1 U at 2.27 Å
O ×1 at 0.7581 0.4434 0.5556; neighbours 1 P at 1.52 Å, 1 U at 2.27 Å
O ×1 at 0.9332 0.9569 0.5559; neighbours 1 P at 1.55 Å, 2 U at 2.38–2.51 Å
O ×1 at 0.3775 0.4005 0.4435; neighbours 1 P at 1.55 Å, 2 U at 2.37–2.51 Å
O ×1 at 0.7865 0.1521 0.6089; neighbours 1 P at 1.56 Å, 2 U at 2.38–2.50 Å, 1 Rb at 3.08 Å
O ×1 at 0.1781 0.5426 0.3905; neighbours 1 P at 1.56 Å, 2 U at 2.38–2.50 Å, 1 Rb at 3.07 Å
O ×1 at 0.5044 0.0439 0.5852; neighbours 1 P at 1.55 Å, 2 U at 2.35–2.50 Å
O ×1 at 0.9219 0.4602 0.4177; neighbours 1 P at 1.55 Å, 2 U at 2.35–2.50 Å
O ×1 at 0.2992 0.1684 0.4979; neighbours 1 P at 1.55 Å, 2 U at 2.34–2.47 Å
O ×1 at 0.7986 0.6693 0.4981; neighbours 1 P at 1.55 Å, 2 U at 2.34–2.48 Å
O ×1 at 0.7855 0.9598 0.7724; neighbours 1 U at 1.78 Å, 1 Rb at 3.05 Å
O ×1 at 0.0138 0.1868 0.2270; neighbours 1 U at 1.78 Å, 1 Rb at 3.05 Å
O ×1 at 0.5589 0.8012 0.3220; neighbours 1 U at 1.78 Å, 1 Rb at 2.94 Å
O ×1 at 0.2377 0.4782 0.6776; neighbours 1 U at 1.78 Å, 1 Rb at 2.94 Å
O ×1 at 0.9717 0.1789 0.4945; neighbours 1 P at 1.52 Å, 1 U at 2.26 Å
O ×1 at 0.4774 0.6843 0.5059; neighbours 1 P at 1.52 Å, 1 U at 2.26 Å
O ×1 at 0.4305 0.4762 0.9981; neighbours 1 U at 1.78 Å, 1 Rb at 3.14 Å
O ×1 at 0.3069 0.1192 0.9991; neighbours 1 U at 1.78 Å, 1 Rb at 3.20 Å
O ×1 at 0.3473 0.1265 0.7408; neighbours 1 P at 1.51 Å, 1 U at 2.29 Å
O ×1 at 0.6099 0.3821 0.2544; neighbours 1 P at 1.51 Å, 1 U at 2.33 Å
O ×1 at 0.0922 0.2536 0.8033; neighbours 1 P at 1.52 Å, 1 U at 2.33 Å, 1 Rb at 2.90 Å
O ×1 at 0.2915 0.4503 0.1969; neighbours 1 P at 1.52 Å, 1 U at 2.33 Å, 1 Rb at 2.93 Å
O ×1 at 0.6381 0.2676 0.0177; neighbours 1 U at 2.54 Å, 1 Rb at 2.89 Å
O ×1 at 0.1066 0.6209 0.0018; neighbours 2 Rb at 3.13–3.15 Å
Volume 702.1 Å³ per formula unit, formation energy −2.715 eV/atom

---

### Rb2V3P4O17
Space group Pna2_1 (No. 33), 104 atoms in the conventional cell
Cell: a = 17.467 Å, b = 11.319 Å, c = 7.233 Å
Rb ×4 at 0.1402 0.0362 0.2511; neighbours 15 O at 3.07–3.65 Å
Rb ×4 at 0.1792 0.6494 0.2513; neighbours 13 O at 2.86–3.76 Å
V ×4 at 0.1898 0.8389 0.7490; neighbours 6 O at 1.59–2.41 Å
V ×4 at 0.1007 0.1592 0.7502; neighbours 5 O at 1.60–1.97 Å
V ×4 at 0.0018 0.5026 0.5326; neighbours 6 O at 1.61–2.07 Å
P ×4 at 0.0272 0.7905 0.5456; neighbours 4 O at 1.51–1.60 Å
P ×4 at 0.5283 0.7105 0.9562; neighbours 4 O at 1.50–1.61 Å
P ×4 at 0.3293 0.8896 0.0449; neighbours 4 O at 1.51–1.60 Å
P ×4 at 0.8289 0.6102 0.4534; neighbours 4 O at 1.50–1.60 Å
O ×4 at 0.2545 0.9100 0.9465; neighbours 1 P at 1.51 Å, 1 V at 1.99 Å, 2 Rb at 3.27–3.30 Å
O ×4 at 0.7531 0.5905 0.5486; neighbours 1 P at 1.51 Å, 1 V at 1.99 Å, 2 Rb at 3.25–3.30 Å
O ×4 at 0.9927 0.7866 0.7512; neighbours 2 P at 1.60 Å, 1 Rb at 3.07 Å
O ×4 at 0.1531 0.0438 0.7490; neighbours 2 V at 1.60–2.41 Å, 3 Rb at 3.16–3.64 Å
O ×4 at 0.2205 0.7063 0.7488; neighbours 1 V at 1.59 Å, 3 Rb at 3.10–3.76 Å
O ×4 at 0.0179 0.5152 0.7511; neighbours 2 V at 1.61–2.07 Å
O ×4 at 0.3135 0.9386 0.2489; neighbours 2 P at 1.60 Å, 1 Rb at 3.22 Å
O ×4 at 0.0235 0.6684 0.4630; neighbours 1 P at 1.51 Å, 1 V at 1.98 Å, 1 Rb at 3.13 Å
O ×4 at 0.5264 0.8326 0.0369; neighbours 1 P at 1.50 Å, 1 V at 1.99 Å, 1 Rb at 3.09 Å
O ×4 at 0.1086 0.4648 0.4613; neighbours 1 P at 1.51 Å, 1 V at 1.98 Å, 1 Rb at 2.86 Å
O ×4 at 0.6099 0.0348 0.0386; neighbours 1 P at 1.50 Å, 1 V at 1.99 Å, 1 Rb at 2.86 Å
O ×4 at 0.0235 0.1243 0.9405; neighbours 1 P at 1.51 Å, 1 V at 1.97 Å, 2 Rb at 3.19–3.65 Å
O ×4 at 0.5224 0.3740 0.5630; neighbours 1 P at 1.52 Å, 1 V at 1.96 Å, 2 Rb at 3.22–3.64 Å
O ×4 at 0.1093 0.8368 0.9441; neighbours 1 P at 1.51 Å, 1 V at 1.99 Å, 2 Rb at 3.21–3.31 Å
O ×4 at 0.6086 0.6639 0.5554; neighbours 1 P at 1.51 Å, 1 V at 1.99 Å, 2 Rb at 3.21–3.29 Å
O ×4 at 0.1502 0.2601 0.9361; neighbours 1 P at 1.52 Å, 1 V at 1.96 Å, 2 Rb at 3.41–3.50 Å
O ×4 at 0.6498 0.2401 0.5629; neighbours 1 P at 1.52 Å, 1 V at 1.97 Å, 2 Rb at 3.40–3.51 Å
Volume 357.5 Å³ per formula unit, formation energy −2.589 eV/atom

---

### RbV2PO11
Space group P2_12_12_1 (No. 19), 60 atoms in the conventional cell
Cell: a = 7.057 Å, b = 10.032 Å, c = 12.208 Å
Rb ×4 at 0.1753 0.7880 0.1688; neighbours 12 O at 2.81–3.59 Å
V ×4 at 0.2898 0.4675 0.4243; neighbours 6 O at 1.63–2.06 Å
V ×4 at 0.4860 0.7872 0.5005; neighbours 6 O at 1.63–2.30 Å
P ×4 at 0.2779 0.5929 0.6577; neighbours 4 O at 1.51–1.54 Å
O ×4 at 0.5930 0.8278 0.3603; neighbours 1 P at 1.54 Å, 1 V at 1.91 Å
O ×4 at 0.0440 0.5677 0.4419; neighbours 2 V at 1.67–2.02 Å, 1 Rb at 3.48 Å
O ×4 at 0.3972 0.3096 0.4206; neighbours 1 O at 1.41 Å, 1 V at 1.76 Å, 2 Rb at 3.22 Å
O ×4 at 0.2597 0.8004 0.4750; neighbours 2 V at 1.63–2.14 Å
O ×4 at 0.4489 0.6830 0.6317; neighbours 1 P at 1.54 Å, 1 V at 1.93 Å, 1 Rb at 2.93 Å
O ×4 at 0.2030 0.4555 0.2746; neighbours 1 P at 1.51 Å, 1 V at 1.93 Å, 2 Rb at 3.23–3.58 Å
O ×4 at 0.2137 0.0733 0.2610; neighbours 1 O at 1.21 Å, 2 Rb at 3.09–3.59 Å
O ×4 at 0.2097 0.2710 0.4443; neighbours 1 O at 1.41 Å, 1 V at 2.06 Å, 2 Rb at 2.92–3.05 Å
O ×4 at 0.3639 0.0622 0.3073; neighbours 1 O at 1.21 Å, 1 Rb at 3.49 Å
O ×4 at 0.2801 0.4700 0.5834; neighbours 1 P at 1.53 Å, 1 V at 1.94 Å, 1 Rb at 2.81 Å
O ×4 at 0.4525 0.5823 0.4173; neighbours 2 V at 1.63–2.30 Å
Volume 216.1 Å³ per formula unit, formation energy −1.879 eV/atom

---

### RbVPO5
Space group P2_12_12_1 (No. 19), 32 atoms in the conventional cell
Cell: a = 7.541 Å, b = 7.835 Å, c = 8.332 Å
Rb ×4 at 0.6212 0.4583 0.2318; neighbours 10 O at 2.81–3.58 Å
V ×4 at 0.3863 0.5396 0.6236; neighbours 5 O at 1.60–2.02 Å
P ×4 at 0.1256 0.3168 0.4060; neighbours 4 O at 1.52–1.55 Å
O ×4 at 0.0220 0.9250 0.1743; neighbours 1 P at 1.55 Å, 1 V at 1.99 Å, 2 Rb at 2.81–3.58 Å
O ×4 at 0.4256 0.6738 0.4841; neighbours 1 V at 1.60 Å, 2 Rb at 2.89–3.07 Å
O ×4 at 0.7285 0.8303 0.2238; neighbours 1 P at 1.55 Å, 1 V at 2.02 Å, 2 Rb at 2.85–3.03 Å
O ×4 at 0.8136 0.8922 0.9337; neighbours 1 P at 1.53 Å, 1 V at 1.96 Å, 2 Rb at 2.94–3.26 Å
O ×4 at 0.9342 0.6345 0.0638; neighbours 1 P at 1.52 Å, 1 V at 1.99 Å, 2 Rb at 2.89–3.07 Å
Volume 123.1 Å³ per formula unit, formation energy −2.599 eV/atom